Crystal structures of ZnSnAs2 (computed, ±3 kJ/mol)

A) I-42d, 99.5 Å³ per formula unit, energy above the lowest 0.0 kJ/mol; a = 5.832 Å, c = 11.704 Å
   Zn (0.500, 0.500, 0.500): 4 As at 2.46 Å
   Sn (0.500, 0.500, 0.000): 4 As at 2.60 Å
   As (0.730, 0.750, 0.625): 2 Zn at 2.46 Å, 2 Sn at 2.60 Å
B) P-4m2, 99.3 Å³ per formula unit, energy above the lowest 1.3 kJ/mol; a = 4.137 Å, c = 5.805 Å
   Zn (0.000, 0.000, 0.500): 4 As at 2.45 Å
   Sn (0.500, 0.500, 0.000): 4 As at 2.61 Å
   As (0.000, 0.500, 0.727): 2 Zn at 2.45 Å, 2 Sn at 2.61 Å
C) R3m, 99.6 Å³ per formula unit, energy above the lowest 15.8 kJ/mol; a = 4.132 Å, c = 20.212 Å
   Zn (0.667, 0.333, 0.969): 4 As at 2.43–2.59 Å
   Sn (0.333, 0.667, 0.783): 4 As at 2.55–2.65 Å
   As (0.000, 0.000, 0.990): 3 Zn at 2.43 Å, 1 Sn at 2.55 Å
   As (0.667, 0.333, 0.841): 1 Zn at 2.59 Å, 3 Sn at 2.65 Å

* * *

Crystal structures of Cu13SnVAs2S16 (±5 kcal/mol)

a) P222_1, 594.3 Å³ per formula unit, energy above the lowest 0.0 kcal/mol; a = 10.578 Å, b = 10.581 Å, c = 21.241 Å
   V: 4 S at 2.21 Å
   Cu: 4 S at 2.27–2.37 Å
   Sn: 4 S at 2.39 Å
   As: 4 S at 2.21 Å
   S: 0 to 1 V at 2.21 Å, 3 to 4 Cu at 2.27–2.37 Å, 0 to 1 As at 2.21 Å, 0 to 1 Sn at 2.39 Å

b) Cc, 594.7 Å³ per formula unit, energy above the lowest 0.6 kcal/mol; a = 14.965 Å, b = 14.968 Å, c = 10.620 Å, β = 90.0 °
   V: 4 S at 2.21 Å
   Cu: 4 S at 2.27–2.37 Å
   Sn: 4 S at 2.38 Å
   As: 4 S at 2.20 Å
   S: 3 to 4 Cu at 2.27–2.37 Å, 0 to 1 Sn at 2.38 Å, 0 to 1 As at 2.20 Å, 0 to 1 V at 2.21 Å

* * *

Relaxed crystal structures (±0.05 eV per atom)

KSn3As3
Space group Pnma (No. 62), 28 atoms in the conventional cell
Cell: a = 10.194 Å, b = 4.075 Å, c = 19.152 Å
K ×4 at 0.7151 0.2500 0.5421; neighbours 6 As at 3.33–3.72 Å, 4 Sn at 3.72–4.20 Å, 2 K at 4.08 Å
Sn ×4 at 0.8299 0.2500 0.8518; neighbours 4 As at 2.58–2.64 Å, 2 K at 4.20 Å
Sn ×4 at 0.8899 0.2500 0.2422; neighbours 3 As at 2.66 Å, 1 Sn at 2.93 Å
Sn ×4 at 0.0184 0.2500 0.3792; neighbours 2 As at 2.72 Å, 1 Sn at 2.93 Å, 2 K at 3.72 Å
As ×4 at 0.5139 0.2500 0.3802; neighbours 3 Sn at 2.64–2.66 Å, 3 K at 3.44–3.72 Å
As ×4 at 0.6273 0.2500 0.9330; neighbours 3 Sn at 2.58–2.72 Å, 2 K at 3.33 Å
As ×4 at 0.7748 0.2500 0.7188; neighbours 3 Sn at 2.61–2.68 Å, 1 K at 3.44 Å
Volume 198.9 Å³ per formula unit, formation energy -2.08 eV per formula unit

K5Nb4O12F
Space group P2_1/c (No. 14), 44 atoms in the conventional cell
Cell: a = 5.082 Å, b = 11.743 Å, c = 12.576 Å, β = 110.53 °
K ×4 at 0.9137 0.6712 0.3513; neighbours 5 O at 2.61–2.97 Å, 1 F at 2.67 Å
K ×2 at 0.5000 0.5000 0.5000; neighbours 2 F at 2.54 Å, 4 O at 2.60–2.67 Å
K ×4 at 0.7685 0.1444 0.8276; neighbours 7 O at 2.63–3.48 Å, 1 F at 2.68 Å
Nb ×4 at 0.8264 0.0130 0.3553; neighbours 6 O at 1.77–2.39 Å
Nb ×4 at 0.4281 0.1428 0.4750; neighbours 6 O at 1.77–2.37 Å
O ×4 at 0.3475 0.3696 0.1164; neighbours 2 Nb at 1.97–1.99 Å, 2 K at 2.77 Å
O ×4 at 0.1764 0.0226 0.7821; neighbours 1 Nb at 1.77 Å, 4 K at 2.67–3.20 Å
O ×4 at 0.5774 0.2190 0.9960; neighbours 1 Nb at 1.77 Å, 3 K at 2.60–2.76 Å
O ×4 at 0.4976 0.1011 0.3275; neighbours 2 Nb at 1.89–2.06 Å, 3 K at 2.61–3.48 Å
O ×4 at 0.0462 0.1627 0.3789; neighbours 2 Nb at 1.91–2.05 Å, 2 K at 2.63–2.97 Å
O ×4 at 0.7804 0.4606 0.0363; neighbours 4 Nb at 2.08–2.39 Å
F ×2 at 0.0000 0.5000 0.5000; neighbours 6 K at 2.54–2.68 Å
Volume 351.4 Å³ per formula unit, formation energy -60.57 eV per formula unit

Cs2LiPrCl6
Space group Fm-3m (No. 225), 40 atoms in the conventional cell
Cell: a = 10.508 Å
Cs ×8 at 0.2500 0.2500 0.7500; neighbours 12 Cl at 3.72 Å
Li ×4 at 0.0000 0.0000 0.5000; neighbours 6 Cl at 2.55 Å
Pr ×4 at 0.5000 0.5000 0.0000; neighbours 6 Cl at 2.71 Å
Cl ×24 at 0.2576 0.0000 0.0000; neighbours 1 Li at 2.55 Å, 1 Pr at 2.71 Å, 4 Cs at 3.72 Å
Volume 290.1 Å³ per formula unit, formation energy -24.65 eV per formula unit
Same arrangement of atoms: Ba2ZrUO6, Cs2TlYI6, Cs2TlAgCl6, Rb2AgSbBr6

LiB6H6
Space group Pa-3 (No. 205), 104 atoms in the conventional cell
Cell: a = 9.394 Å
Li ×8 at 0.3560 0.6440 0.1440; neighbours 6 H at 2.00–2.19 Å, 6 B at 2.54–2.64 Å
B ×24 at 0.8763 0.9076 0.4105; neighbours 1 H at 1.19 Å, 5 B at 1.76 Å, 1 Li at 2.54 Å
B ×24 at 0.1721 0.9627 0.4608; neighbours 1 H at 1.20 Å, 5 B at 1.77 Å, 1 Li at 2.64 Å
H ×24 at 0.7860 0.8447 0.3477; neighbours 1 B at 1.19 Å, 1 Li at 2.00 Å
H ×24 at 0.2947 0.9388 0.4352; neighbours 1 B at 1.20 Å, 1 Li at 2.19 Å
Volume 103.6 Å³ per formula unit, formation energy -4.27 eV per formula unit

ErAgGa
Space group C2/m (No. 12), 12 atoms in the conventional cell
Cell: a = 10.345 Å, b = 4.474 Å, c = 7.004 Å, β = 131.73 °
Er ×4 at 0.0346 0.5000 0.7893; neighbours 6 Ag at 3.06–3.23 Å, 6 Ga at 3.10–3.21 Å, 6 Er at 3.47–4.47 Å
Ga ×4 at 0.3401 0.5000 0.3801; neighbours 1 Ga at 2.52 Å, 3 Ag at 2.58–2.88 Å, 6 Er at 3.10–3.21 Å
Ag ×4 at 0.1726 0.0000 0.2214; neighbours 3 Ga at 2.58–2.88 Å, 1 Ag at 2.76 Å, 6 Er at 3.06–3.23 Å
Volume 60.5 Å³ per formula unit, formation energy -1.58 eV per formula unit

Y11Sn10
Space group I4/mmm (No. 139), 84 atoms in the conventional cell
Cell: a = 11.516 Å, c = 16.864 Å
Y ×16 at 0.2511 0.0000 0.8125; neighbours 7 Sn at 3.05–3.43 Å, 10 Y at 3.66–4.57 Å
Y ×8 at 0.6777 0.6777 0.5000; neighbours 7 Sn at 2.91–3.53 Å, 10 Y at 3.86–4.09 Å
Y ×4 at 0.0000 0.0000 0.6660; neighbours 9 Sn at 3.36–3.73 Å, 8 Y at 3.80–3.94 Å
Y ×16 at 0.3293 0.0000 0.6021; neighbours 7 Sn at 3.04–3.24 Å, 8 Y at 3.44–4.09 Å
Sn ×8 at 0.5000 0.8572 0.5000; neighbours 8 Y at 2.91–3.39 Å, 1 Sn at 3.29 Å
Sn ×4 at 0.0000 0.0000 0.8870; neighbours 9 Y at 3.15–3.73 Å
Sn ×8 at 0.8717 0.8717 0.5000; neighbours 4 Sn at 2.95–3.23 Å, 7 Y at 3.16–3.49 Å
Sn ×4 at 0.5000 0.0000 0.7500; neighbours 8 Y at 3.05–3.18 Å
Sn ×16 at 0.2060 0.2060 0.6765; neighbours 2 Sn at 2.86–3.23 Å, 8 Y at 3.04–3.53 Å
Volume 559.1 Å³ per formula unit, formation energy -18.97 eV per formula unit
Same arrangement of atoms: Tm11Sn10, Er11Sn10, Tb11Sn10, Nd11Sn10

Ba6Y2Ti4O17
Space group P6_3/mmc (No. 194), 58 atoms in the conventional cell
Cell: a = 5.902 Å, c = 29.599 Å
Ba ×4 at 0.3333 0.6667 0.3159; neighbours 12 O at 2.71–3.59 Å
Ba ×4 at 0.3333 0.6667 0.9097; neighbours 10 O at 2.51–2.98 Å
Ba ×2 at 0.0000 0.0000 0.0000; neighbours 12 O at 2.86–3.41 Å
Ba ×2 at 0.0000 0.0000 0.7500; neighbours 12 O at 2.96–2.98 Å
Y ×4 at 0.0000 0.0000 0.1267; neighbours 6 O at 2.20–2.26 Å
Ti ×4 at 0.3333 0.6667 0.7960; neighbours 6 O at 1.90–2.04 Å, 1 Ti at 2.72 Å
Ti ×4 at 0.3333 0.6667 0.0540; neighbours 4 O at 1.76–1.83 Å
O ×6 at 0.9644 0.4822 0.2500; neighbours 2 Ti at 2.04 Å, 4 Ba at 2.71–2.96 Å
O ×12 at 0.1755 0.8245 0.8302; neighbours 1 Ti at 1.90 Å, 1 Y at 2.20 Å, 4 Ba at 2.85–2.98 Å
O ×12 at 0.8324 0.1676 0.9229; neighbours 1 Ti at 1.83 Å, 1 Y at 2.26 Å, 4 Ba at 2.86–3.59 Å
O ×4 at 0.6667 0.3333 0.4946; neighbours 1 Ti at 1.76 Å, 4 Ba at 2.51–3.41 Å
Volume 446.4 Å³ per formula unit, formation energy -100.96 eV per formula unit

NaMgNiO2
Space group Cm (No. 8), 10 atoms in the conventional cell
Cell: a = 10.435 Å, b = 4.261 Å, c = 3.616 Å, β = 109.88 °
Na ×2 at 0.0966 0.5000 0.0977; neighbours 4 O at 2.13–2.21 Å
Mg ×2 at 0.1832 0.0000 0.6820; neighbours 4 O at 2.02–2.17 Å
Ni ×2 at 0.9051 0.0000 0.9052; neighbours 2 O at 1.76–1.82 Å
O ×2 at 0.2253 0.5000 0.7237; neighbours 1 Ni at 1.76 Å, 2 Mg at 2.17 Å, 2 Na at 2.21 Å
O ×2 at 0.0908 0.0000 0.0913; neighbours 1 Ni at 1.82 Å, 2 Mg at 2.02 Å, 2 Na at 2.13 Å
Volume 75.6 Å³ per formula unit, formation energy -8.10 eV per formula unit

* * *

Crystal structures of SnAs3 (±7 meV/atom)

A) C2/m, 88.1 Å³ per formula unit, energy above the lowest 27 meV/atom; a = 11.842 Å, b = 3.884 Å, c = 4.073 Å, β = 109.9 °
   Sn (0.000, 0.000, 0.000): 6 As at 2.81–2.85 Å
   As (0.255, 0.000, 0.306): 3 As at 2.53–2.74 Å, 1 Sn at 2.85 Å
   As (0.500, 0.000, 0.500): 2 As at 2.74 Å, 4 Sn at 2.81 Å
B) R32, 92.5 Å³ per formula unit, energy above the lowest 0 meV/atom; a = 8.140 Å, c = 4.839 Å
   Sn (0.000, 0.000, 0.000): 6 As at 2.86 Å
   As (0.333, 0.200, 0.667): 2 As at 2.48 Å, 2 Sn at 2.86 Å

* * *

Crystal structures of K4Sr2SnAs4

a) P6_3cm, 355.8 Å³ per formula unit, relative energy 0 meV/atom; a = 17.965 Å, c = 7.638 Å
   K: 4 to 5 As at 3.17–3.77 Å, 6 to 8 K at 3.64–4.77 Å, 2 to 4 Sr at 3.71–4.37 Å, 1 to 2 Sn at 3.67–4.20 Å
   Sr: 6 As at 3.16–3.73 Å, 2 Sn at 3.53–3.88 Å, 5 K at 3.71–4.37 Å, 3 Sr at 3.92–4.38 Å
   Sn: 4 As at 2.61–2.64 Å, 4 Sr at 3.53–3.88 Å, 5 K at 3.67–4.20 Å
   As: 1 Sn at 2.61–2.64 Å, 3 to 5 K at 3.17–3.77 Å, 2 to 4 Sr at 3.16–3.73 Å

b) Cc, 354.2 Å³ per formula unit, relative energy 10 meV/atom; a = 10.383 Å, b = 17.866 Å, c = 7.653 Å, β = 93.6 °
   K: 4 to 6 As at 3.17–3.77 Å, 4 to 8 K at 3.56–4.95 Å, 1 to 2 Sn at 3.59–4.16 Å, 2 to 4 Sr at 3.73–4.37 Å
   Sr: 5 to 6 As at 3.15–3.69 Å, 2 Sn at 3.50–3.87 Å, 5 to 7 K at 3.73–4.37 Å, 1 to 3 Sr at 3.92–4.33 Å
   Sn: 4 As at 2.59–2.64 Å, 4 Sr at 3.50–3.87 Å, 5 K at 3.59–4.16 Å
   As: 1 Sn at 2.59–2.64 Å, 2 to 3 Sr at 3.15–3.69 Å, 4 to 5 K at 3.17–3.77 Å